## Relaxed crystal structures (calculated, ±3 kJ/mol per atom)

Li3CrF6
Space group Pnn2 (No. 34), 20 atoms in the conventional cell
Cell: a = 4.718 Å, b = 4.721 Å, c = 8.685 Å
Li ×2 at 0.5000 0.0000 0.3497; neighbours 6 F at 1.93–2.08 Å
Li ×2 at 0.5000 0.5000 0.7523; neighbours 4 F at 1.81 Å
Li ×2 at 0.0000 0.5000 0.1500; neighbours 6 F at 1.94–2.08 Å
Cr ×2 at 0.5000 0.0000 0.0001; neighbours 6 F at 1.91 Å
F ×4 at 0.2953 0.1827 0.1621; neighbours 3 Li at 1.82–2.08 Å, 1 Cr at 1.91 Å
F ×4 at 0.3150 0.2021 0.8378; neighbours 3 Li at 1.81–2.08 Å, 1 Cr at 1.91 Å
F ×4 at 0.2845 0.2123 0.4996; neighbours 1 Cr at 1.91 Å, 2 Li at 1.93 Å
Volume 96.7 Å³ per formula unit, formation energy -3002 kJ/mol

Li4CrF6
Space group C2/c (No. 15), 132 atoms in the conventional cell
Cell: a = 14.607 Å, b = 9.022 Å, c = 9.795 Å, β = 94.41 °
Li ×8 at 0.3351 0.1531 0.7564; neighbours 6 F at 1.90–2.12 Å
Li ×8 at 0.3115 0.1179 0.5027; neighbours 4 F at 1.85–2.02 Å
Li ×8 at 0.6662 0.8397 0.7617; neighbours 6 F at 1.95–2.08 Å
Li ×8 at 0.1622 0.2309 0.0066; neighbours 4 F at 1.83–1.90 Å
Li ×4 at 0.0000 0.2269 0.7500; neighbours 4 F at 1.84 Å
Li ×8 at 0.0143 0.1442 0.5006; neighbours 6 F at 1.88–2.31 Å
Li ×4 at 0.0000 0.2610 0.2500; neighbours 4 F at 1.80–1.84 Å
Cr ×8 at 0.1583 0.9994 0.7642; neighbours 6 F at 1.99–2.32 Å
Cr ×4 at 0.0000 0.5000 0.5000; neighbours 6 F at 2.00–2.26 Å
F ×8 at 0.3878 0.9891 0.8706; neighbours 3 Li at 1.97–2.02 Å, 1 Cr at 2.00 Å
F ×8 at 0.2411 0.1902 0.8751; neighbours 4 Li at 1.83–2.02 Å, 1 Cr at 2.32 Å
F ×8 at 0.2249 0.1717 0.3636; neighbours 3 Li at 1.85–2.12 Å, 1 Cr at 2.03 Å
F ×8 at 0.2651 0.0059 0.6455; neighbours 3 Li at 1.89–1.99 Å, 1 Cr at 2.02 Å
F ×8 at 0.0707 0.3174 0.8893; neighbours 4 Li at 1.84–2.31 Å, 1 Cr at 2.26 Å
F ×8 at 0.1003 0.1704 0.6576; neighbours 3 Li at 1.85–2.04 Å, 1 Cr at 2.01 Å
F ×8 at 0.0708 0.3465 0.3928; neighbours 4 Li at 1.84–2.29 Å, 1 Cr at 2.06 Å
F ×8 at 0.0874 0.1930 0.1454; neighbours 4 Li at 1.80–2.03 Å, 1 Cr at 2.29 Å
F ×8 at 0.0635 0.0092 0.8991; neighbours 2 Li at 1.88–1.98 Å, 1 Cr at 1.99 Å
Volume 107.3 Å³ per formula unit, formation energy -3198 kJ/mol

Na2LiCrF6
Space group Fm-3m (No. 225), 40 atoms in the conventional cell
Cell: a = 7.649 Å
Na ×8 at 0.2500 0.7500 0.7500; neighbours 12 F at 2.70 Å
Li ×4 at 0.5000 0.0000 0.0000; neighbours 6 F at 1.94 Å
Cr ×4 at 0.5000 0.0000 0.5000; neighbours 6 F at 1.88 Å
F ×24 at 0.5000 0.0000 0.7463; neighbours 1 Cr at 1.88 Å, 1 Li at 1.94 Å, 4 Na at 2.70 Å
Volume 111.9 Å³ per formula unit, formation energy -2944 kJ/mol

Na3Li3Cr2F12
Space group Ia-3d (No. 230), 160 atoms in the conventional cell
Cell: a = 12.207 Å
Na ×24 at 0.0000 0.7500 0.8750; neighbours 8 F at 2.36–2.49 Å
Li ×24 at 0.8750 0.5000 0.7500; neighbours 4 F at 1.83 Å
Cr ×16 at 0.7500 0.7500 0.7500; neighbours 6 F at 1.90 Å
F ×96 at 0.2201 0.6049 0.2011; neighbours 1 Li at 1.83 Å, 1 Cr at 1.90 Å, 2 Na at 2.36–2.49 Å
Volume 227.4 Å³ per formula unit, formation energy -6032 kJ/mol

NaLi2CrF6
Space group Fm-3m (No. 225), 40 atoms in the conventional cell
Cell: a = 7.989 Å
Na ×4 at 0.5000 0.5000 0.5000; neighbours 6 F at 2.11 Å
Li ×8 at 0.2500 0.7500 0.2500
Cr ×4 at 0.0000 0.5000 0.5000; neighbours 6 F at 1.88 Å
F ×24 at 0.2354 0.5000 0.5000; neighbours 1 Cr at 1.88 Å, 1 Na at 2.11 Å
Volume 127.5 Å³ per formula unit, formation energy -2736 kJ/mol

LiCr6O4F4
Space group P1 (No. 1), 15 atoms in the conventional cell
Cell: a = 5.469 Å, b = 5.621 Å, c = 6.295 Å, α = 88.20 °, β = 88.09 °, γ = 76.36 °
Li ×1 at 0.0391 0.0908 0.3705; neighbours 3 F at 1.89–2.02 Å, 1 O at 2.02 Å
Cr ×1 at 0.0035 0.5393 0.5401; neighbours 2 O at 2.00–2.04 Å, 1 F at 2.38 Å
Cr ×1 at 0.9932 0.9970 0.9745; neighbours 2 O at 1.95–2.01 Å, 2 F at 2.00 Å
Cr ×1 at 0.4887 0.2280 0.1265; neighbours 3 O at 2.02 Å, 1 F at 2.08 Å
Cr ×1 at 0.5026 0.2652 0.6247; neighbours 3 O at 2.00 Å, 1 F at 2.06 Å
Cr ×1 at 0.5032 0.7231 0.3784; neighbours 3 O at 1.99–2.07 Å, 2 F at 2.07–2.35 Å
Cr ×1 at 0.4867 0.7690 0.8868; neighbours 3 O at 1.99–2.07 Å, 1 F at 2.06 Å
O ×1 at 0.3343 0.4468 0.3690; neighbours 4 Cr at 1.99–2.04 Å
O ×1 at 0.6547 0.0465 0.8671; neighbours 4 Cr at 1.95–2.03 Å
O ×1 at 0.3041 0.9528 0.1474; neighbours 4 Cr at 2.01–2.07 Å, 1 Li at 2.02 Å
O ×1 at 0.6520 0.5570 0.6504; neighbours 4 Cr at 1.99–2.03 Å
F ×1 at 0.2670 0.0308 0.5951; neighbours 1 Li at 1.89 Å, 2 Cr at 2.06–2.35 Å
F ×1 at 0.1516 0.6676 0.8591; neighbours 3 Cr at 2.00–2.38 Å
F ×1 at 0.8440 0.2991 0.1366; neighbours 2 Cr at 2.00–2.08 Å, 1 Li at 2.02 Å
F ×1 at 0.7544 0.9464 0.3938; neighbours 1 Li at 1.92 Å, 1 Cr at 2.07 Å
Volume 187.9 Å³ per formula unit, formation energy -2819 kJ/mol

LiCrPO4F
Space group Cc (No. 9), 64 atoms in the conventional cell
Cell: a = 12.645 Å, b = 6.219 Å, c = 9.303 Å, β = 117.60 °
Li ×4 at 0.0019 0.1091 0.2809; neighbours 4 O at 1.94–2.37 Å, 1 F at 2.03 Å
Li ×4 at 0.0789 0.2629 0.6092; neighbours 1 F at 1.83 Å, 4 O at 1.91–2.07 Å
Cr ×4 at 0.2232 0.6675 0.6428; neighbours 5 O at 1.86–2.14 Å, 1 F at 2.01 Å
Cr ×4 at 0.2937 0.8654 0.9934; neighbours 2 F at 1.84–2.01 Å, 4 O at 1.95–2.05 Å
P ×4 at 0.3199 0.3788 0.9315; neighbours 4 O at 1.48–1.58 Å
P ×4 at 0.9757 0.6138 0.3167; neighbours 4 O at 1.49–1.59 Å
O ×4 at 0.4369 0.3612 0.9330; neighbours 1 P at 1.48 Å, 2 Li at 1.94 Å
O ×4 at 0.3628 0.8134 0.8361; neighbours 1 P at 1.59 Å, 2 Cr at 2.05 Å
O ×4 at 0.2179 0.4353 0.7660; neighbours 1 P at 1.52 Å, 1 Cr at 1.86 Å, 1 Li at 2.00 Å
O ×4 at 0.0152 0.8025 0.2548; neighbours 1 P at 1.49 Å, 2 Li at 1.91–1.94 Å
O ×4 at 0.0722 0.5427 0.4842; neighbours 1 P at 1.53 Å, 1 Cr at 1.95 Å, 1 Li at 2.07 Å
O ×4 at 0.9378 0.4180 0.2001; neighbours 1 P at 1.55 Å, 1 Cr at 1.97 Å, 1 Li at 2.09 Å
O ×4 at 0.8129 0.0457 0.0546; neighbours 1 P at 1.58 Å, 2 Cr at 2.05–2.14 Å, 1 Li at 2.37 Å
O ×4 at 0.2754 0.1775 0.9868; neighbours 1 P at 1.55 Å, 2 Cr at 1.95–2.09 Å
F ×4 at 0.1843 0.1025 0.5707; neighbours 1 Li at 1.83 Å, 1 Cr at 1.84 Å
F ×4 at 0.1558 0.8235 0.7718; neighbours 2 Cr at 2.01 Å, 1 Li at 2.03 Å
Volume 81.0 Å³ per formula unit, formation energy -2006 kJ/mol

Li2CrPO4F
Space group P-1 (No. 2), 18 atoms in the conventional cell
Cell: a = 5.346 Å, b = 5.511 Å, c = 7.290 Å, α = 108.67 °, β = 105.12 °, γ = 93.25 °
Li ×2 at 0.1819 0.9987 0.3758; neighbours 1 F at 1.83 Å, 3 O at 1.92–2.05 Å
Li ×2 at 0.0134 0.2156 0.0065; neighbours 2 F at 1.83–1.91 Å, 2 O at 1.87–1.93 Å
Cr ×1 at 0.0000 0.5000 0.5000; neighbours 4 O at 2.03 Å
Cr ×1 at 0.5000 0.0000 0.0000; neighbours 4 O at 2.06–2.08 Å, 2 F at 2.32 Å
P ×2 at 0.5600 0.3755 0.7271; neighbours 4 O at 1.52–1.55 Å
O ×2 at 0.2643 0.2966 0.6199; neighbours 1 P at 1.54 Å, 1 Li at 1.92 Å, 1 Cr at 2.04 Å
O ×2 at 0.6292 0.6569 0.8680; neighbours 1 P at 1.52 Å, 1 Li at 1.87 Å, 1 Cr at 2.08 Å
O ×2 at 0.6566 0.1933 0.8463; neighbours 1 P at 1.55 Å, 2 Li at 1.93–2.05 Å, 1 Cr at 2.06 Å
O ×2 at 0.7163 0.3197 0.5719; neighbours 1 P at 1.54 Å, 1 Li at 1.99 Å, 1 Cr at 2.03 Å
F ×2 at 0.9366 0.0880 0.1914; neighbours 3 Li at 1.83–1.91 Å, 1 Cr at 2.32 Å
Volume 97.0 Å³ per formula unit, formation energy -2230 kJ/mol

## Relaxed crystal structure

Li2CrPO4F
Space group P1 (No. 1), 18 atoms in the conventional cell
Cell: a = 5.215 Å, b = 5.458 Å, c = 7.386 Å, α = 107.75 °, β = 106.98 °, γ = 94.43 °
Li ×1 at 0.1239 0.5379 0.0993
Li ×1 at 0.5302 0.2126 0.8551
Li ×1 at 0.4999 0.8898 0.4704
Li ×1 at 0.7495 0.4421 0.6453
Cr ×1 at 0.9997 0.0027 0.0225
Cr ×1 at 0.0078 0.9965 0.5110
P ×1 at 0.6451 0.3369 0.2539
P ×1 at 0.3606 0.6748 0.7919
O ×1 at 0.3181 0.8618 0.6690
O ×1 at 0.6964 0.1455 0.3698
O ×1 at 0.3649 0.3954 0.6656
O ×1 at 0.1206 0.6694 0.8755
O ×1 at 0.8391 0.3251 0.1295
O ×1 at 0.3546 0.2649 0.0971
O ×1 at 0.6887 0.6074 0.4115
O ×1 at 0.6363 0.7791 0.9579
F ×1 at 0.8306 0.1275 0.7255
F ×1 at 0.1619 0.8622 0.2905
Volume 94.1 Å³ per formula unit, formation energy -2243 kJ/mol